# Bond lengths by coordination number (calculated, from a machine-learned potential)

bond,neighbours,"average length, median (Å)","average length, middle 80% (Å)",crystals,example
Co(II)–I,4,2.59,2.59–2.60,4,Cs3CoI5

---

# Polymorphs of Co3I (±3 kJ/mol)

1) I4/mmm, 54.3 Å³ per formula unit, energy above the lowest 93.1 kJ/mol; a = 3.763 Å, c = 7.672 Å
   Co (0.500, 0.000, 0.750): 4 I at 2.69 Å
   Co (0.000, 0.000, 0.500): 4 I at 2.66 Å
   I (0.500, 0.500, 0.500): 12 Co at 2.66–2.69 Å
2) P-1, 79.8 Å³ per formula unit, energy above the lowest 0.0 kJ/mol; a = 3.969 Å, b = 6.810 Å, c = 6.813 Å, α = 60.0 °, β = 89.8 °, γ = 89.9 °
   Co (0.749, 0.732, 0.382): 6 Co at 2.37–2.42 Å, 1 I at 2.56 Å
   Co (0.748, 0.386, 0.732): 6 Co at 2.37–2.42 Å, 1 I at 2.56 Å
   Co (0.750, 0.382, 0.386): 6 Co at 2.37–2.42 Å, 1 I at 2.56 Å
   I (0.750, 0.167, 0.166): 3 Co at 2.56 Å

---

# Lowest-energy products of mixtures of solids, 0 K

CoI2 + PtI4: no products of lower energy found
NiF2 + SiF4: no products of lower energy found
AcCl3 + AlCl3: no products of lower energy found
GdBr3 + Ac ⟶ Gd + AcBr3   −110 ± 10 kJ/mol
LaF3 + W: no products of lower energy found
3 HfF4 + 4 Sm ⟶ 3 Hf + 4 SmF3   −948 ± 40 kJ/mol

---

CoI2 + AgI: no products of lower energy found
RhBr3 + SbBr3: no products of lower energy found
SiF4 + 2 Ca -> Si + 2 CaF2   -8.40 ± 0.14 eV
9 WO2 + 9 SrO -> 3 W + Sr7W4O19 + 2 SrWO4   -12.05 ± 0.8 eV
3 MoSe2 + 4 Tb -> 3 Mo + 2 Tb2Se3   -14.78 ± 0.5 eV
EuCl3 + 3 Cs -> Eu + 3 CsCl   -4.18 ± 0.14 eV

---

3 CoI2 + 2 Sm = 3 Co + 2 SmI3   -912 ± 20 kJ/mol
CeS2 + Y2S3: no products of lower energy found
NaCl + SiCl4: no products of lower energy found
2 B2O3 + 3 Ti = TiB2 + 2 TiBO3   -560 ± 20 kJ/mol
3 PtSe2 + 4 Pr = 3 Pt + 2 Pr2Se3   -1795 ± 50 kJ/mol
Ag2Se + Al2Se3 = 2 AgAlSe2   -52 ± 20 kJ/mol
TaBr5 + CdBr2: no products of lower energy found
LiBr + DyBr3: no products of lower energy found
TbN + 7 Ga = GaN + TbGa6   -42 ± 70 kJ/mol
3 GeS2 + 2 Sm2S3 = Sm4Ge3S12   -32 ± 40 kJ/mol

---

CoI2 + SnI2: no products of lower energy found
2 XeF2 + Th → 2 Xe + ThF4   -18.77 ± 0.14 eV
BCl3 + VCl5: no products of lower energy found
3 WCl4 + 4 Tl → W + 2 Tl2WCl6   -4.69 ± 0.4 eV
NiTe + Cr2Te3: no products of lower energy found
LiI + SmI3: no products of lower energy found
CeN + Ca3N2 → Ca2N + CaCeN2   -0.20 ± 0.2 eV
Lu2O3 + CoO: no products of lower energy found